## Relaxed crystal structures (computed, from a machine-learned potential, ±0.7 kcal/mol per atom)

### LiY3Si2O8F2
Space group C2/c (No. 15), 64 atoms in the conventional cell
Cell: a = 17.566 Å, b = 4.863 Å, c = 11.577 Å, β = 131.10 °
Li ×4 at 0.7500 0.7500 0.0000; neighbours 4 O at 2.11 Å
Y ×4 at 0.0000 0.2134 0.7500; neighbours 2 F at 2.21 Å, 6 O at 2.28–2.46 Å
Y ×8 at 0.3765 0.7033 0.3448; neighbours 2 F at 2.20–3.05 Å, 6 O at 2.26–2.45 Å
Si ×8 at 0.8593 0.7734 0.5134; neighbours 4 O at 1.62–1.65 Å
O ×8 at 0.8679 0.4413 0.5228; neighbours 1 Si at 1.62 Å, 1 Li at 2.12 Å, 2 Y at 2.35–2.45 Å
O ×8 at 0.9641 0.9144 0.5679; neighbours 1 Si at 1.65 Å, 3 Y at 2.28–2.41 Å
O ×8 at 0.2757 0.3958 0.3419; neighbours 1 Si at 1.62 Å, 2 Y at 2.26–2.30 Å
O ×8 at 0.8506 0.9217 0.6309; neighbours 1 Si at 1.63 Å, 1 Li at 2.11 Å, 2 Y at 2.29–2.46 Å
F ×8 at 0.9254 0.3911 0.8295; neighbours 3 Y at 2.20–3.05 Å
Volume 186.3 Å³ per formula unit, formation energy -1375 kcal/mol

### Co3Mn3Nb2O16
Space group Cm (No. 8), 48 atoms in the conventional cell
Cell: a = 9.761 Å, b = 5.650 Å, c = 9.106 Å, β = 91.07 °
Mn ×2 at 0.8295 0.0000 0.2173; neighbours 6 O at 1.87–1.95 Å
Mn ×4 at 0.4142 0.7527 0.7165; neighbours 6 O at 1.86–1.95 Å, 1 Mn at 2.79 Å
Nb ×2 at 0.6584 0.0000 0.4956; neighbours 6 O at 1.89–2.12 Å
Nb ×2 at 0.3252 0.0000 0.9987; neighbours 6 O at 1.87–2.17 Å
Co ×4 at 0.5825 0.7526 0.2137; neighbours 6 O at 1.86–1.93 Å
Co ×2 at 0.1672 0.0000 0.7123; neighbours 6 O at 1.89–1.93 Å
O ×4 at 0.5793 0.7463 0.5986; neighbours 1 Nb at 1.89 Å, 1 Co at 1.93 Å, 1 Mn at 1.95 Å
O ×2 at 0.5159 0.0000 0.3288; neighbours 2 Co at 1.87 Å, 1 Nb at 2.04 Å
O ×2 at 0.6618 0.0000 0.1097; neighbours 2 Co at 1.86 Å, 1 Mn at 1.89 Å
O ×2 at 0.0022 0.0000 0.3129; neighbours 2 Co at 1.87 Å, 1 Mn at 1.88 Å
O ×2 at 0.9998 0.0000 0.8160; neighbours 2 Mn at 1.88 Å, 1 Co at 1.90 Å
O ×4 at 0.7408 0.7762 0.3332; neighbours 1 Mn at 1.87 Å, 1 Co at 1.88 Å, 1 Nb at 2.12 Å
O ×2 at 0.1606 0.0000 0.1003; neighbours 1 Nb at 1.87 Å, 2 Co at 1.93 Å
O ×2 at 0.8331 0.0000 0.5981; neighbours 1 Nb at 1.93 Å, 2 Mn at 1.95 Å
O ×4 at 0.2591 0.7748 0.8314; neighbours 1 Mn at 1.86 Å, 1 Co at 1.89 Å, 1 Nb at 2.08 Å
O ×2 at 0.3325 0.0000 0.6071; neighbours 2 Mn at 1.88 Å, 1 Co at 1.89 Å
O ×4 at 0.4143 0.7466 0.0993; neighbours 1 Nb at 1.90 Å, 1 Co at 1.93 Å, 1 Mn at 1.95 Å
O ×2 at 0.4830 0.0000 0.8342; neighbours 2 Mn at 1.88 Å, 1 Nb at 2.17 Å
Volume 251.1 Å³ per formula unit, formation energy -1012 kcal/mol

### Cu2Nd2O5
Space group C2/c (No. 15), 108 atoms in the conventional cell
Cell: a = 13.478 Å, b = 3.681 Å, c = 27.111 Å, β = 102.95 °
Nd ×8 at 0.1537 0.7101 0.6356; neighbours 9 O at 2.30–2.77 Å
Nd ×8 at 0.1224 0.2425 0.4005; neighbours 9 O at 2.28–3.09 Å
Nd ×8 at 0.3631 0.2274 0.7319; neighbours 9 O at 2.30–2.67 Å
Cu ×8 at 0.0080 0.2319 0.6810; neighbours 6 O at 1.84–2.38 Å
Cu ×8 at 0.0094 0.2558 0.5390; neighbours 5 O at 1.90–2.41 Å
Cu ×8 at 0.8144 0.1303 0.4701; neighbours 4 O at 1.93–2.02 Å
O ×8 at 0.9914 0.2688 0.3188; neighbours 2 Cu at 1.84 Å, 4 Nd at 2.51–2.64 Å
O ×8 at 0.3282 0.6966 0.6635; neighbours 5 Nd at 2.30–2.87 Å, 1 Cu at 2.37 Å
O ×8 at 0.9570 0.2438 0.4633; neighbours 4 Cu at 1.90–2.02 Å, 2 Nd at 2.77–3.09 Å
O ×4 at 0.0000 0.7680 0.2500; neighbours 2 Cu at 1.90 Å, 4 Nd at 2.56–2.59 Å
O ×8 at 0.0130 0.7556 0.1106; neighbours 2 Cu at 1.93 Å, 4 Nd at 2.53–2.71 Å
O ×8 at 0.8311 0.7290 0.0403; neighbours 3 Cu at 1.93–2.41 Å, 2 Nd at 2.39–2.47 Å
O ×8 at 0.2057 0.1937 0.5888; neighbours 1 Cu at 1.96 Å, 3 Nd at 2.28–2.47 Å
O ×8 at 0.1880 0.2121 0.7090; neighbours 5 Nd at 2.30–2.68 Å, 1 Cu at 2.38 Å
Volume 109.2 Å³ per formula unit, formation energy -502 kcal/mol

### Bi2S3O12
Space group Pbca (No. 61), 136 atoms in the conventional cell
Cell: a = 8.657 Å, b = 9.091 Å, c = 25.784 Å
Bi ×8 at 0.4773 0.8926 0.5765; neighbours 7 O at 2.24–2.75 Å
Bi ×8 at 0.4921 0.3026 0.6778; neighbours 7 O at 2.21–2.90 Å
S ×8 at 0.6340 0.4159 0.7956; neighbours 4 O at 1.45–1.50 Å
S ×8 at 0.6209 0.7260 0.9403; neighbours 4 O at 1.46–1.49 Å
S ×8 at 0.6885 0.6137 0.6349; neighbours 4 O at 1.46–1.48 Å
O ×8 at 0.5226 0.8412 0.9188; neighbours 1 S at 1.46 Å, 1 Bi at 2.52 Å
O ×8 at 0.5347 0.5439 0.7953; neighbours 1 S at 1.45 Å, 1 Bi at 2.46 Å
O ×8 at 0.5458 0.6439 0.9826; neighbours 1 S at 1.47 Å, 2 Bi at 2.52–2.75 Å
O ×8 at 0.6338 0.3403 0.8474; neighbours 1 S at 1.50 Å, 1 Bi at 2.24 Å
O ×8 at 0.5863 0.6686 0.5934; neighbours 1 S at 1.48 Å, 1 Bi at 2.29 Å
O ×8 at 0.5761 0.3034 0.7588; neighbours 1 S at 1.48 Å, 1 Bi at 2.21 Å
O ×8 at 0.5975 0.5266 0.6724; neighbours 1 S at 1.48 Å, 1 Bi at 2.24 Å
O ×8 at 0.6549 0.6163 0.8987; neighbours 1 S at 1.49 Å, 2 Bi at 2.42–2.90 Å
O ×8 at 0.7049 0.9522 0.7836; neighbours 1 S at 1.47 Å, 1 Bi at 2.40 Å
O ×8 at 0.7461 0.2399 0.6636; neighbours 1 S at 1.48 Å, 1 Bi at 2.30 Å
O ×8 at 0.7328 0.2890 0.9602; neighbours 1 S at 1.48 Å, 1 Bi at 2.26 Å
O ×8 at 0.6892 0.4744 0.1118; neighbours 1 S at 1.46 Å, 1 Bi at 2.38 Å
Volume 253.7 Å³ per formula unit, formation energy -573 kcal/mol

---

## Relaxed crystal structure (±0.03 eV per atom)

LiVBO4
Space group Pnma (No. 62), 28 atoms in the conventional cell
Cell: a = 9.010 Å, b = 3.022 Å, c = 9.283 Å
Li ×4; neighbours 6 O at 2.02–2.17 Å
V ×4; neighbours 6 O at 1.63–2.11 Å
B ×4; neighbours 3 O at 1.33–1.41 Å
O ×4; neighbours 1 V at 1.63 Å, 3 Li at 2.05–2.17 Å
O ×4; neighbours 1 B at 1.39 Å, 2 V at 1.99 Å
O ×4; neighbours 1 B at 1.33 Å, 2 Li at 2.02 Å, 1 V at 2.11 Å
O ×4; neighbours 1 B at 1.41 Å, 2 V at 2.05 Å, 1 Li at 2.08 Å
Volume 63.2 Å³ per formula unit, formation energy -18.15 eV per formula unit